Crystal structures (calculated, ±0.05 eV per atom)

### Sr3Fe2ClO5
Space group P4/mmm (No. 123), 11 atoms in the conventional cell
Cell: a = 3.944 Å, c = 11.191 Å
Sr ×1; neighbours 12 O at 2.79–3.00 Å
Sr ×2; neighbours 4 O at 2.39 Å, 4 Cl at 3.42 Å
Fe ×2; neighbours 5 O at 1.90–2.01 Å
Cl ×1; neighbours 8 Sr at 3.42 Å
O ×4; neighbours 2 Fe at 2.01 Å, 4 Sr at 2.39–3.00 Å
O ×1; neighbours 2 Fe at 1.90 Å, 4 Sr at 2.79 Å
Volume 174.1 Å³ per formula unit, formation energy -26.74 eV per formula unit

### Cs3FeMo4O15
Space group P2_1/c (No. 14), 92 atoms in the conventional cell
Cell: a = 11.490 Å, b = 9.929 Å, c = 18.246 Å, β = 127.84 °
Cs ×4; neighbours 10 O at 3.00–3.60 Å
Cs ×4; neighbours 12 O at 2.90–3.97 Å
Cs ×4; neighbours 10 O at 3.04–3.56 Å
Fe ×2; neighbours 6 O at 1.97–2.06 Å
Fe ×2; neighbours 6 O at 2.00 Å
Mo ×4; neighbours 6 O at 1.72–2.41 Å
Mo ×4; neighbours 5 O at 1.71–2.73 Å
Mo ×4; neighbours 4 O at 1.73–1.80 Å
Mo ×4; neighbours 5 O at 1.71–2.61 Å
O ×4; neighbours 1 Mo at 1.72 Å, 3 Cs at 3.00–3.25 Å
O ×4; neighbours 1 Mo at 1.72 Å, 3 Cs at 2.90–3.46 Å
O ×4; neighbours 1 Mo at 1.83 Å, 1 Fe at 1.98 Å, 2 Cs at 3.04–3.17 Å
O ×4; neighbours 3 Mo at 1.86–2.61 Å
O ×4; neighbours 2 Mo at 1.88–2.28 Å, 1 Fe at 1.97 Å, 1 Cs at 3.97 Å
O ×4; neighbours 2 Mo at 1.76–2.41 Å, 2 Cs at 3.56–3.62 Å
O ×4; neighbours 1 Mo at 1.71 Å, 3 Cs at 3.10–3.27 Å
O ×4; neighbours 1 Mo at 1.73 Å, 3 Cs at 3.04–3.24 Å
O ×4; neighbours 1 Mo at 1.81 Å, 1 Fe at 2.00 Å, 2 Cs at 2.99–3.60 Å
O ×4; neighbours 1 Mo at 1.73 Å, 4 Cs at 3.08–3.87 Å
O ×4; neighbours 1 Mo at 1.80 Å, 1 Fe at 2.01 Å, 1 Cs at 3.10 Å
O ×4; neighbours 1 Mo at 1.79 Å, 1 Fe at 2.06 Å, 2 Cs at 3.22–3.49 Å
O ×4; neighbours 1 Mo at 1.71 Å, 3 Cs at 3.09–3.66 Å
O ×4; neighbours 1 Mo at 1.71 Å, 2 Cs at 3.11–3.22 Å
O ×4; neighbours 2 Mo at 1.83–2.73 Å, 1 Fe at 2.00 Å, 1 Cs at 3.13 Å
Volume 411.0 Å³ per formula unit, formation energy -48.37 eV per formula unit

### LiCrP2O7
Space group C2/m (No. 12), 44 atoms in the conventional cell
Cell: a = 9.713 Å, b = 8.118 Å, c = 6.585 Å, β = 115.97 °
Li ×4; neighbours 4 O at 1.96–2.24 Å
Cr ×4; neighbours 6 O at 1.92–2.00 Å
P ×4; neighbours 4 O at 1.49–1.60 Å
P ×4; neighbours 4 O at 1.49–1.56 Å
O ×4; neighbours 2 P at 1.56–1.60 Å
O ×8; neighbours 1 P at 1.54 Å, 1 Cr at 1.98 Å, 1 Li at 2.24 Å
O ×4; neighbours 1 P at 1.55 Å, 2 Cr at 2.00 Å
O ×8; neighbours 1 P at 1.49 Å, 1 Cr at 1.92 Å
O ×4; neighbours 1 P at 1.49 Å, 2 Li at 1.96 Å
Volume 116.7 Å³ per formula unit, formation energy -27.85 eV per formula unit

### Zr2N2O
Space group P1 (No. 1), 40 atoms in the conventional cell
Cell: a = 8.733 Å, b = 8.753 Å, c = 8.754 Å, α = 109.40 °, β = 109.37 °, γ = 109.58 °
Zr ×1; neighbours 3 N at 2.09–2.21 Å, 3 O at 2.14–2.21 Å
Zr ×1; neighbours 4 N at 2.15–2.19 Å, 2 O at 2.17 Å
Zr ×1; neighbours 4 N at 2.10–2.15 Å, 2 O at 2.30–2.33 Å
Zr ×1; neighbours 4 N at 2.09–2.17 Å, 2 O at 2.32 Å
Zr ×1; neighbours 4 N at 2.09–2.18 Å, 2 O at 2.23–2.25 Å
Zr ×1; neighbours 3 N at 2.08–2.18 Å, 3 O at 2.15–2.22 Å
Zr ×1; neighbours 4 N at 2.11–2.20 Å, 2 O at 2.26 Å
Zr ×1; neighbours 4 N at 2.14–2.21 Å, 2 O at 2.16 Å
Zr ×1; neighbours 5 N at 2.12–2.24 Å, 1 O at 2.34 Å
Zr ×1; neighbours 4 N at 2.11–2.21 Å, 2 O at 2.25 Å
Zr ×1; neighbours 3 N at 2.07–2.18 Å, 3 O at 2.15–2.23 Å
Zr ×1; neighbours 6 N at 2.16–2.26 Å
Zr ×1; neighbours 2 N at 2.08–2.14 Å, 4 O at 2.10–2.20 Å
Zr ×1; neighbours 6 N at 2.15–2.28 Å
Zr ×1; neighbours 4 N at 2.11–2.20 Å, 2 O at 2.24 Å
Zr ×1; neighbours 4 N at 2.11–2.21 Å, 2 O at 2.23–2.29 Å
N ×1; neighbours 4 Zr at 2.11–2.19 Å
N ×1; neighbours 4 Zr at 2.10–2.20 Å
N ×1; neighbours 4 Zr at 2.10–2.21 Å
N ×1; neighbours 4 Zr at 2.12–2.21 Å
N ×1; neighbours 4 Zr at 2.15–2.19 Å
N ×1; neighbours 4 Zr at 2.14–2.18 Å
N ×1; neighbours 4 Zr at 2.09–2.26 Å
N ×1; neighbours 4 Zr at 2.08–2.24 Å
N ×1; neighbours 4 Zr at 2.12–2.20 Å
N ×1; neighbours 4 Zr at 2.07–2.24 Å
N ×1; neighbours 4 Zr at 2.09–2.21 Å
N ×1; neighbours 4 Zr at 2.09–2.28 Å
N ×1; neighbours 4 Zr at 2.11–2.26 Å
N ×1; neighbours 4 Zr at 2.11–2.19 Å
N ×1; neighbours 4 Zr at 2.08–2.21 Å
N ×1; neighbours 4 Zr at 2.14–2.18 Å
O ×1; neighbours 4 Zr at 2.15–2.32 Å
O ×1; neighbours 4 Zr at 2.14–2.33 Å
O ×1; neighbours 4 Zr at 2.16–2.29 Å
O ×1; neighbours 4 Zr at 2.18–2.23 Å
O ×1; neighbours 4 Zr at 2.10–2.34 Å
O ×1; neighbours 4 Zr at 2.15–2.30 Å
O ×1; neighbours 4 Zr at 2.17–2.32 Å
O ×1; neighbours 4 Zr at 2.18–2.26 Å
Volume 64.5 Å³ per formula unit, formation energy -11.54 eV per formula unit

### ErAsTe
Space group Pnma (No. 62), 12 atoms in the conventional cell
Cell: a = 7.452 Å, b = 3.999 Å, c = 9.725 Å
Er ×4; neighbours 4 As at 2.96–3.10 Å, 5 Te at 3.07–3.18 Å, 4 Er at 4.00–4.14 Å
Te ×4; neighbours 5 Er at 3.07–3.18 Å
As ×4; neighbours 2 As at 2.59 Å, 4 Er at 2.96–3.10 Å
Volume 72.5 Å³ per formula unit, formation energy -4.11 eV per formula unit

### Fe4O3F5
Space group Cm (No. 8), 48 atoms in the conventional cell
Cell: a = 9.332 Å, b = 6.068 Å, c = 10.161 Å, β = 113.25 °
Fe ×4; neighbours 3 O at 1.91–1.97 Å, 3 F at 2.05–2.13 Å
Fe ×4; neighbours 3 O at 1.87–1.99 Å, 3 F at 2.04–2.11 Å
Fe ×2; neighbours 1 O at 1.86 Å, 5 F at 1.94–2.09 Å
Fe ×2; neighbours 2 O at 1.91–1.95 Å, 4 F at 2.00 Å
Fe ×2; neighbours 1 O at 1.89 Å, 5 F at 2.04–2.09 Å
Fe ×2; neighbours 2 O at 1.85–1.93 Å, 4 F at 2.01 Å
O ×2; neighbours 3 Fe at 1.91–1.93 Å
O ×2; neighbours 3 Fe at 1.91–1.97 Å
O ×2; neighbours 3 Fe at 1.95 Å
O ×2; neighbours 3 Fe at 1.86 Å
O ×2; neighbours 3 Fe at 1.89–1.91 Å
O ×2; neighbours 3 Fe at 1.85–1.99 Å
F ×4; neighbours 3 Fe at 2.00–2.09 Å
F ×2; neighbours 3 Fe at 2.04–2.11 Å
F ×2; neighbours 3 Fe at 1.94–2.13 Å
F ×4; neighbours 3 Fe at 2.01–2.09 Å
F ×4; neighbours 3 Fe at 2.01–2.09 Å
F ×4; neighbours 3 Fe at 2.01–2.09 Å
Volume 132.2 Å³ per formula unit, formation energy -25.78 eV per formula unit

### NaAlH3BP2O10
Space group Cc (No. 9), 72 atoms in the conventional cell
Cell: a = 10.369 Å, b = 7.914 Å, c = 9.008 Å, β = 117.14 °
Na ×4; neighbours 8 O at 2.38–2.69 Å
Al ×4; neighbours 6 O at 1.85–1.93 Å
B ×4; neighbours 4 O at 1.45–1.47 Å
P ×4; neighbours 4 O at 1.52–1.57 Å
P ×4; neighbours 4 O at 1.50–1.57 Å
H ×4; neighbours 1 O at 1.03 Å
H ×4; neighbours 1 O at 0.98 Å
H ×4; neighbours 1 O at 0.97 Å
O ×4; neighbours 1 P at 1.52 Å, 1 Na at 2.38 Å
O ×4; neighbours 1 H at 1.03 Å, 1 P at 1.57 Å, 1 Na at 2.56 Å
O ×4; neighbours 1 H at 0.98 Å, 1 B at 1.46 Å, 1 Al at 1.91 Å
O ×4; neighbours 1 H at 0.97 Å, 1 B at 1.47 Å, 1 Al at 1.92 Å
O ×4; neighbours 1 B at 1.45 Å, 1 P at 1.57 Å, 1 Na at 2.52 Å
O ×4; neighbours 1 B at 1.47 Å, 1 P at 1.54 Å, 1 Na at 2.51 Å
O ×4; neighbours 1 P at 1.52 Å, 1 Al at 1.89 Å, 1 Na at 2.45 Å
O ×4; neighbours 1 P at 1.50 Å, 1 Al at 1.93 Å, 1 Na at 2.49 Å
O ×4; neighbours 1 P at 1.53 Å, 1 Al at 1.85 Å, 1 Na at 2.69 Å
O ×4; neighbours 1 P at 1.51 Å, 1 Al at 1.86 Å, 1 Na at 2.65 Å
Volume 164.4 Å³ per formula unit, formation energy -43.36 eV per formula unit

### Ta4BTe8
Space group Pbam (No. 55), 26 atoms in the conventional cell
Cell: a = 10.978 Å, b = 16.854 Å, c = 3.543 Å
Ta ×4; neighbours 2 B at 2.31 Å, 4 Te at 2.74–2.86 Å, 7 Ta at 2.96–3.54 Å
Ta ×4; neighbours 1 B at 2.22 Å, 5 Te at 2.76–2.93 Å, 6 Ta at 3.18–3.54 Å
B ×2; neighbours 6 Ta at 2.22–2.31 Å
Te ×4; neighbours 3 Ta at 2.79–2.81 Å
Te ×4; neighbours 3 Ta at 2.74–2.76 Å
Te ×4; neighbours 1 Te at 2.80 Å, 1 Ta at 2.93 Å
Te ×4; neighbours 1 Te at 2.80 Å, 2 Ta at 2.86 Å
Volume 327.8 Å³ per formula unit, formation energy -6.53 eV per formula unit